Crystal structure (computed, machine-learned potential, ±3 kJ/mol per atom)

### MoC4O4F6
Space group P-1 (No. 2), 30 atoms in the conventional cell
Cell: a = 5.517 Å, b = 8.097 Å, c = 8.809 Å, α = 86.55 °, β = 84.41 °, γ = 80.74 °
Mo ×2 at 0.8522 0.4382 0.0400; neighbours 1 Mo at 2.09 Å, 5 O at 2.10–2.64 Å
C ×2 at 0.0342 0.3533 0.7322; neighbours 2 O at 1.26 Å, 1 C at 1.54 Å
C ×2 at 0.0412 0.2726 0.5783; neighbours 3 F at 1.32 Å, 1 C at 1.54 Å
C ×2 at 0.4877 0.1063 0.2000; neighbours 3 F at 1.32–1.34 Å, 1 C at 1.53 Å
C ×2 at 0.3082 0.2434 0.1233; neighbours 2 O at 1.25–1.27 Å, 1 C at 1.53 Å
O ×2 at 0.1884 0.4480 0.7483; neighbours 1 C at 1.26 Å, 1 Mo at 2.11 Å
O ×2 at 0.1286 0.6824 0.1667; neighbours 1 C at 1.26 Å, 1 Mo at 2.10 Å
O ×2 at 0.4027 0.3627 0.0541; neighbours 1 C at 1.27 Å, 2 Mo at 2.14–2.64 Å
O ×2 at 0.0838 0.2339 0.1360; neighbours 1 C at 1.25 Å, 1 Mo at 2.11 Å
F ×2 at 0.1764 0.3474 0.4698; neighbours 1 C at 1.33 Å
F ×2 at 0.1843 0.7173 0.4644; neighbours 1 C at 1.32 Å
F ×2 at 0.5959 0.1759 0.3027; neighbours 1 C at 1.33 Å
F ×2 at 0.1400 0.1118 0.5899; neighbours 1 C at 1.33 Å
F ×2 at 0.6647 0.0387 0.0970; neighbours 1 C at 1.34 Å
F ×2 at 0.6245 0.0138 0.7328; neighbours 1 C at 1.32 Å
Volume 193.1 Å³ per formula unit, formation energy -2215 kJ/mol

* * *

Crystal structures

### NdCl3O12
Space group P6_3/m (No. 176), 32 atoms in the conventional cell
Cell: a = 9.190 Å, c = 5.810 Å
Nd ×2 at 0.3333 0.6667 0.2500; neighbours 9 O at 2.45–2.49 Å, 9 Cl at 3.72–3.78 Å
Cl ×6 at 0.7098 0.0942 0.2500; neighbours 4 O at 1.40–1.45 Å, 3 Nd at 3.72–3.78 Å
O ×6 at 0.8058 0.0146 0.2500; neighbours 1 Cl at 1.40 Å
O ×12 at 0.2520 0.7991 0.5496; neighbours 1 Cl at 1.45 Å, 1 Nd at 2.45 Å
O ×6 at 0.4690 0.0240 0.7500; neighbours 1 Cl at 1.45 Å, 1 Nd at 2.49 Å
Volume 212.5 Å³ per formula unit, formation energy -940 kJ/mol

---

### CrFeO3
Space group P1 (No. 1), 80 atoms in the conventional cell
Cell: a = 9.269 Å, b = 9.758 Å, c = 10.143 Å, α = 81.65 °, β = 88.59 °, γ = 84.24 °
Cr: neighbours 4 to 6 O at 1.69–2.51 Å, 0 to 1 Fe at 2.53 Å
Fe: neighbours 4 to 6 O at 1.81–2.26 Å, 0 to 2 Cr at 2.53 Å
O: neighbours 0 to 4 Fe at 1.81–2.26 Å, 0 to 4 Cr at 1.69–2.51 Å
Volume 56.4 Å³ per formula unit, formation energy -826 kJ/mol

---

### NiBiO3
Space group P2_1/c (No. 14), 20 atoms in the conventional cell
Cell: a = 5.272 Å, b = 5.587 Å, c = 9.250 Å, β = 124.68 °
Ni ×2 at 0.5000 0.0000 0.0000; neighbours 6 O at 1.90–1.92 Å
Ni ×2 at 0.0000 0.5000 0.0000; neighbours 6 O at 2.02–2.05 Å
Bi ×4 at 0.2489 0.0588 0.2407; neighbours 8 O at 2.28–2.73 Å
O ×4 at 0.2277 0.8130 0.0299; neighbours 2 Ni at 1.92–2.05 Å, 3 Bi at 2.33–2.73 Å
O ×4 at 0.6469 0.7179 0.9511; neighbours 2 Ni at 1.92–2.05 Å, 3 Bi at 2.44–2.73 Å
O ×4 at 0.8273 0.9698 0.2418; neighbours 2 Ni at 1.90–2.02 Å, 2 Bi at 2.28–2.35 Å
Volume 56.0 Å³ per formula unit, formation energy -518 kJ/mol

---

### Li5Mn5Se8O24
Space group P1 (No. 1), 42 atoms in the conventional cell
Cell: a = 7.447 Å, b = 8.304 Å, c = 10.376 Å, α = 73.83 °, β = 88.20 °, γ = 64.05 °
Li ×1 at 0.7493 0.4613 0.9302; neighbours 4 O at 1.93–2.17 Å
Li ×1 at 0.2395 0.5539 0.0814; neighbours 5 O at 1.94–2.46 Å
Li ×1 at 0.3458 0.5447 0.5797; neighbours 4 O at 1.89–2.05 Å
Li ×1 at 0.6467 0.4533 0.4168; neighbours 4 O at 1.91–1.96 Å
Li ×1 at 0.0527 0.6219 0.3243; neighbours 6 O at 2.04–2.47 Å
Mn ×1 at 0.9350 0.7192 0.7814; neighbours 6 O at 2.11–2.27 Å
Mn ×1 at 0.0566 0.2908 0.2242; neighbours 6 O at 2.12–2.27 Å
Mn ×1 at 0.9973 0.9965 0.4977; neighbours 6 O at 2.08–2.25 Å
Mn ×1 at 0.0019 0.0008 0.0020; neighbours 6 O at 1.91–2.35 Å
Mn ×1 at 0.9416 0.3810 0.6597; neighbours 7 O at 2.13–2.53 Å
Se ×1 at 0.7143 0.7792 0.4704; neighbours 3 O at 1.68–1.71 Å
Se ×1 at 0.2984 0.2046 0.5197; neighbours 3 O at 1.68–1.71 Å
Se ×1 at 0.6697 0.2606 0.2014; neighbours 3 O at 1.65–1.74 Å
Se ×1 at 0.3272 0.7401 0.7949; neighbours 3 O at 1.65–1.74 Å
Se ×1 at 0.7312 0.7609 0.0694; neighbours 3 O at 1.68–1.72 Å
Se ×1 at 0.2650 0.2474 0.9328; neighbours 3 O at 1.67–1.71 Å
Se ×1 at 0.3173 0.8209 0.2642; neighbours 3 O at 1.66–1.73 Å
Se ×1 at 0.6800 0.1809 0.7388; neighbours 3 O at 1.68–1.74 Å
O ×1 at 0.1450 0.7533 0.9056; neighbours 1 Se at 1.74 Å, 1 Li at 1.99 Å, 2 Mn at 2.21–2.35 Å
O ×1 at 0.8569 0.2457 0.0945; neighbours 1 Se at 1.74 Å, 1 Li at 1.97 Å, 2 Mn at 2.25–2.31 Å
O ×1 at 0.7772 0.6728 0.6399; neighbours 1 Se at 1.71 Å, 2 Mn at 2.12 Å
O ×1 at 0.2221 0.3405 0.3595; neighbours 1 Se at 1.68 Å, 1 Li at 2.04 Å, 1 Mn at 2.13 Å
O ×1 at 0.8013 0.2591 0.3367; neighbours 1 Se at 1.73 Å, 1 Li at 1.92 Å, 2 Mn at 2.24–2.27 Å
O ×1 at 0.1906 0.7379 0.6636; neighbours 1 Se at 1.73 Å, 1 Li at 1.94 Å, 2 Mn at 2.24–2.27 Å
O ×1 at 0.2328 0.0479 0.9794; neighbours 1 Se at 1.71 Å, 1 Mn at 1.92 Å
O ×1 at 0.7683 0.9583 0.0184; neighbours 1 Se at 1.72 Å, 1 Mn at 1.91 Å
O ×1 at 0.6487 0.3711 0.6121; neighbours 1 Se at 1.68 Å, 2 Li at 1.95–2.05 Å, 1 Mn at 2.29 Å
O ×1 at 0.3621 0.6313 0.3925; neighbours 1 Se at 1.66 Å, 3 Li at 1.89–2.47 Å
O ×1 at 0.1952 0.9955 0.3358; neighbours 1 Se at 1.70 Å, 2 Mn at 2.17–2.20 Å
O ×1 at 0.7939 0.0104 0.6634; neighbours 1 Se at 1.69 Å, 2 Mn at 2.16–2.25 Å
O ×1 at 0.2443 0.3616 0.6071; neighbours 1 Se at 1.69 Å, 1 Li at 1.93 Å, 1 Mn at 2.25 Å
O ×1 at 0.8013 0.5848 0.4208; neighbours 1 Se at 1.68 Å, 2 Li at 1.91–2.20 Å, 1 Mn at 2.53 Å
O ×1 at 0.1250 0.8206 0.1753; neighbours 1 Se at 1.73 Å, 1 Mn at 1.93 Å, 2 Li at 2.17–2.46 Å
O ×1 at 0.8821 0.1742 0.8230; neighbours 1 Se at 1.74 Å, 2 Mn at 1.95–2.24 Å
O ×1 at 0.7257 0.7144 0.9223; neighbours 1 Se at 1.68 Å, 1 Li at 2.01 Å, 1 Mn at 2.11 Å
O ×1 at 0.2622 0.2963 0.0788; neighbours 1 Se at 1.67 Å, 1 Li at 2.08 Å, 1 Mn at 2.12 Å
O ×1 at 0.9572 0.5933 0.1484; neighbours 1 Se at 1.69 Å, 2 Li at 2.09–2.11 Å, 1 Mn at 2.19 Å
O ×1 at 0.0353 0.4127 0.8503; neighbours 1 Se at 1.71 Å, 1 Li at 2.17 Å, 2 Mn at 2.21–2.24 Å
O ×1 at 0.1013 0.1567 0.5688; neighbours 1 Se at 1.71 Å, 2 Mn at 2.10–2.18 Å
O ×1 at 0.8981 0.8407 0.4205; neighbours 1 Se at 1.68 Å, 1 Mn at 2.08 Å, 1 Li at 2.17 Å
O ×1 at 0.4919 0.5167 0.8477; neighbours 1 Se at 1.65 Å, 1 Li at 1.93 Å
O ×1 at 0.5122 0.4860 0.1463; neighbours 1 Se at 1.65 Å, 1 Li at 1.94 Å
Volume 551.1 Å³ per formula unit, formation energy -6424 kJ/mol